Relaxed crystal structures (calculated, from a machine-learned potential, ±3 kJ/mol per atom)

Li2Co2C2O7
Space group P2_1/c (No. 14), 52 atoms in the conventional cell
Cell: a = 10.250 Å, b = 5.775 Å, c = 8.980 Å, β = 111.77 °
Li ×4 at 0.8645 0.4084 0.9376; neighbours 5 O at 1.88–2.34 Å
Li ×4 at 0.9997 0.8347 0.2081; neighbours 5 O at 1.99–2.32 Å
Co ×4 at 0.4823 0.4158 0.6679; neighbours 5 O at 1.92–2.26 Å
Co ×4 at 0.6522 0.5669 0.0575; neighbours 6 O at 2.00–2.30 Å
C ×4 at 0.7416 0.0997 0.0986; neighbours 3 O at 1.27–1.31 Å
C ×4 at 0.8438 0.6930 0.3748; neighbours 3 O at 1.28 Å
O ×4 at 0.5235 0.0837 0.6501; neighbours 4 Co at 1.92–2.06 Å
O ×4 at 0.7292 0.7465 0.8887; neighbours 1 C at 1.28 Å, 2 Co at 2.21–2.26 Å, 1 Li at 2.34 Å
O ×4 at 0.7251 0.2536 0.9913; neighbours 1 C at 1.27 Å, 1 Li at 1.89 Å, 1 Co at 2.12 Å
O ×4 at 0.6358 0.9616 0.0823; neighbours 1 C at 1.31 Å, 3 Co at 2.11–2.30 Å
O ×4 at 0.8433 0.5776 0.2519; neighbours 1 C at 1.29 Å, 2 Li at 2.06–2.32 Å, 1 Co at 2.09 Å
O ×4 at 0.8565 0.0784 0.2176; neighbours 1 C at 1.27 Å, 3 Li at 1.95–2.06 Å
O ×4 at 0.9603 0.7589 0.4822; neighbours 1 C at 1.28 Å, 3 Li at 1.88–2.13 Å
Volume 123.4 Å³ per formula unit, formation energy -2090 kJ/mol

---

LiCo2C3O9
Space group P1 (No. 1), 30 atoms in the conventional cell
Cell: a = 7.138 Å, b = 7.473 Å, c = 7.510 Å, α = 107.25 °, β = 108.21 °, γ = 111.98 °
Li ×1 at 0.5227 0.2301 0.9430; neighbours 4 O at 1.94–2.21 Å
Li ×1 at 0.7578 0.4364 0.5633; neighbours 3 O at 1.84–1.92 Å
Co ×1 at 0.1346 0.6297 0.1793; neighbours 6 O at 1.87–1.95 Å
Co ×1 at 0.3649 0.4880 0.5277; neighbours 6 O at 2.00–2.31 Å
Co ×1 at 0.0512 0.0371 0.4682; neighbours 5 O at 2.00–2.26 Å
Co ×1 at 0.4960 0.8546 0.0219; neighbours 6 O at 1.86–1.93 Å
C ×1 at 0.7339 0.6259 0.9305; neighbours 3 O at 1.27–1.30 Å
C ×1 at 0.9330 0.2199 0.1519; neighbours 3 O at 1.28 Å
C ×1 at 0.2324 0.7943 0.5995; neighbours 3 O at 1.25–1.30 Å
C ×1 at 0.1379 0.4184 0.7908; neighbours 3 O at 1.22–1.35 Å
C ×1 at 0.6191 0.8294 0.3966; neighbours 3 O at 1.25–1.30 Å
C ×1 at 0.3301 0.0706 0.2235; neighbours 3 O at 1.26–1.30 Å
O ×1 at 0.8182 0.5159 0.9930; neighbours 1 C at 1.30 Å, 1 Co at 1.91 Å, 1 Li at 2.19 Å
O ×1 at 0.0514 0.3364 0.0898; neighbours 1 C at 1.28 Å, 1 Co at 1.87 Å
O ×1 at 0.6873 0.6073 0.7460; neighbours 1 C at 1.27 Å, 1 Li at 1.91 Å, 1 Co at 2.00 Å
O ×1 at 0.3432 0.7319 0.7166; neighbours 1 C at 1.30 Å, 2 Co at 1.93–2.04 Å
O ×1 at 0.2036 0.9291 0.2659; neighbours 1 C at 1.30 Å, 2 Co at 1.95–2.26 Å
O ×1 at 0.0694 0.6416 0.4105; neighbours 1 C at 1.30 Å, 1 Co at 1.92 Å
O ×1 at 0.2795 0.9878 0.6663; neighbours 1 C at 1.25 Å, 1 Li at 1.94 Å, 1 Co at 2.07 Å
O ×1 at 0.2657 0.3490 0.7430; neighbours 1 C at 1.30 Å, 2 Co at 2.13–2.31 Å
O ×1 at 0.7151 0.1030 0.0349; neighbours 1 C at 1.28 Å, 1 Co at 1.88 Å, 1 Li at 2.01 Å
O ×1 at 0.0365 0.2252 0.3279; neighbours 1 C at 1.28 Å, 2 Co at 2.00–2.05 Å
O ×1 at 0.6941 0.7425 0.0581; neighbours 1 C at 1.27 Å, 1 Co at 1.89 Å
O ×1 at 0.2460 0.6025 0.9761; neighbours 1 C at 1.35 Å, 2 Co at 1.89–1.92 Å
O ×1 at 0.9312 0.3294 0.6760; neighbours 1 C at 1.22 Å, 1 Li at 1.84 Å
O ×1 at 0.8008 0.8401 0.5039; neighbours 1 C at 1.25 Å, 1 Co at 2.00 Å
O ×1 at 0.6235 0.9599 0.3149; neighbours 1 C at 1.29 Å, 1 Co at 1.86 Å
O ×1 at 0.4252 0.6913 0.3736; neighbours 1 C at 1.30 Å, 2 Co at 1.91–2.17 Å
O ×1 at 0.3390 0.0090 0.0485; neighbours 1 C at 1.29 Å, 1 Co at 1.90 Å, 1 Li at 2.21 Å
O ×1 at 0.4393 0.2724 0.3516; neighbours 1 C at 1.26 Å, 1 Li at 1.92 Å, 1 Co at 2.11 Å
Volume 155.8 Å³ per formula unit, formation energy -2142 kJ/mol

---

LiCo2C2O7
Space group Cc (No. 9), 48 atoms in the conventional cell
Cell: a = 4.741 Å, b = 8.174 Å, c = 15.210 Å, β = 92.18 °
Li ×4 at 0.4964 0.5006 0.5035; neighbours 6 O at 2.06–2.17 Å
Co ×4 at 0.0145 0.3332 0.6317; neighbours 4 O at 1.85–1.97 Å
Co ×4 at 0.9744 0.3321 0.8623; neighbours 4 O at 1.69–1.98 Å
C ×4 at 0.0076 0.6671 0.5849; neighbours 3 O at 1.28 Å
C ×4 at 0.9868 0.6655 0.9147; neighbours 3 O at 1.28 Å
O ×4 at 0.8928 0.8090 0.5843; neighbours 1 C at 1.28 Å, 1 Co at 1.97 Å, 1 Li at 2.06 Å
O ×4 at 0.8527 0.4612 0.0847; neighbours 1 C at 1.28 Å, 1 Co at 1.97 Å, 1 Li at 2.08 Å
O ×4 at 0.1116 0.8053 0.9157; neighbours 1 C at 1.29 Å, 1 Co at 1.94 Å, 1 Li at 2.16 Å
O ×4 at 0.7176 0.3422 0.4149; neighbours 1 C at 1.28 Å, 1 Co at 1.98 Å, 1 Li at 2.17 Å
O ×4 at 0.1351 0.4657 0.4154; neighbours 1 C at 1.28 Å, 1 Co at 1.98 Å, 1 Li at 2.15 Å
O ×4 at 0.0328 0.3372 0.7531; neighbours 2 Co at 1.69–1.85 Å
O ×4 at 0.2768 0.3464 0.0848; neighbours 1 C at 1.28 Å, 1 Co at 1.97 Å, 1 Li at 2.07 Å
Volume 147.2 Å³ per formula unit, formation energy -1736 kJ/mol

---

Li2CoC2O6
Space group P2_1/c (No. 14), 44 atoms in the conventional cell
Cell: a = 7.568 Å, b = 9.639 Å, c = 8.921 Å, β = 125.67 °
Li ×4 at 0.6473 0.8213 0.3640; neighbours 4 O at 1.96–2.09 Å
Li ×4 at 0.8723 0.1205 0.5223; neighbours 4 O at 1.85–1.99 Å
Co ×4 at 0.0229 0.6240 0.5770; neighbours 5 O at 1.99–2.13 Å
C ×4 at 0.5767 0.5206 0.2662; neighbours 3 O at 1.26–1.30 Å
C ×4 at 0.0180 0.8825 0.7417; neighbours 3 O at 1.26–1.30 Å
O ×4 at 0.6272 0.0316 0.3292; neighbours 1 C at 1.26 Å, 2 Li at 1.85–2.04 Å
O ×4 at 0.6564 0.4007 0.2698; neighbours 1 C at 1.30 Å, 1 Co at 1.99 Å, 1 Li at 2.02 Å
O ×4 at 0.7039 0.6237 0.3588; neighbours 1 C at 1.29 Å, 1 Li at 1.96 Å, 1 Co at 2.03 Å
O ×4 at 0.9734 0.8280 0.5899; neighbours 1 C at 1.30 Å, 2 Li at 1.99–2.09 Å, 1 Co at 2.02 Å
O ×4 at 0.9957 0.5146 0.7540; neighbours 1 C at 1.28 Å, 1 Li at 1.92 Å, 1 Co at 2.01 Å
O ×4 at 0.9313 0.3054 0.6239; neighbours 1 C at 1.26 Å, 1 Li at 1.93 Å, 1 Co at 2.13 Å
Volume 132.2 Å³ per formula unit, formation energy -1876 kJ/mol

---

LiCoC2O6
Space group P2_1/c (No. 14), 40 atoms in the conventional cell
Cell: a = 7.009 Å, b = 9.199 Å, c = 8.796 Å, β = 125.49 °
Li ×4 at 0.4052 0.3822 0.8719; neighbours 4 O at 1.88–1.96 Å
Co ×4 at 0.4306 0.8808 0.9028; neighbours 6 O at 1.84–1.98 Å
C ×4 at 0.0624 0.9560 0.8033; neighbours 3 O at 1.21–1.34 Å
C ×4 at 0.5238 0.6249 0.7624; neighbours 3 O at 1.28 Å
O ×4 at 0.1278 0.4915 0.7352; neighbours 1 C at 1.21 Å, 1 Li at 1.88 Å
O ×4 at 0.1148 0.8382 0.7529; neighbours 1 C at 1.30 Å, 1 Co at 1.84 Å
O ×4 at 0.2584 0.0347 0.9070; neighbours 1 C at 1.34 Å, 2 Co at 1.87–1.98 Å
O ×4 at 0.5494 0.6925 0.8999; neighbours 1 C at 1.28 Å, 1 Co at 1.93 Å, 1 Li at 1.96 Å
O ×4 at 0.4337 0.9873 0.7171; neighbours 1 C at 1.29 Å, 1 Co at 1.91 Å, 1 Li at 1.96 Å
O ×4 at 0.5406 0.1978 0.8845; neighbours 1 C at 1.28 Å, 1 Co at 1.90 Å, 1 Li at 1.91 Å
Volume 115.4 Å³ per formula unit, formation energy -1463 kJ/mol

---

Li3Co2C4O12
Space group P1 (No. 1), 42 atoms in the conventional cell
Cell: a = 5.260 Å, b = 6.085 Å, c = 16.000 Å, α = 88.57 °, β = 88.85 °, γ = 65.43 °
Li ×1 at 0.6300 0.0423 0.8449; neighbours 4 O at 1.87–2.00 Å
Li ×1 at 0.1157 0.0499 0.3406; neighbours 4 O at 1.88–2.08 Å
Li ×1 at 0.1691 0.9438 0.6659; neighbours 4 O at 1.92–2.06 Å
Li ×1 at 0.6733 0.9552 0.1614; neighbours 4 O at 1.92–2.00 Å
Li ×1 at 0.1657 0.4673 0.5778; neighbours 5 O at 1.96–2.23 Å
Li ×1 at 0.6737 0.4892 0.0624; neighbours 4 O at 1.94–2.17 Å
Co ×1 at 0.6303 0.9914 0.4993; neighbours 6 O at 2.02–2.24 Å
Co ×1 at 0.1221 0.4902 0.2641; neighbours 5 O at 1.84–1.95 Å
Co ×1 at 0.1398 0.0070 0.9997; neighbours 6 O at 2.02–2.25 Å
Co ×1 at 0.5948 0.4876 0.7533; neighbours 6 O at 1.93–2.21 Å
C ×1 at 0.7933 0.3910 0.8904; neighbours 3 O at 1.26–1.29 Å
C ×1 at 0.2826 0.3936 0.3990; neighbours 3 O at 1.25–1.30 Å
C ×1 at 0.2307 0.8687 0.8531; neighbours 3 O at 1.26–1.31 Å
C ×1 at 0.7276 0.8776 0.3500; neighbours 3 O at 1.26–1.30 Å
C ×1 at 0.6125 0.1046 0.6515; neighbours 3 O at 1.28–1.29 Å
C ×1 at 0.1005 0.1396 0.1509; neighbours 3 O at 1.27–1.30 Å
C ×1 at 0.6615 0.5929 0.6053; neighbours 3 O at 1.26–1.29 Å
C ×1 at 0.1452 0.6203 0.1047; neighbours 3 O at 1.26–1.31 Å
O ×1 at 0.8962 0.3500 0.9629; neighbours 1 C at 1.26 Å, 1 Li at 1.95 Å, 1 Co at 2.02 Å
O ×1 at 0.3675 0.3435 0.4727; neighbours 1 C at 1.25 Å, 1 Li at 1.96 Å, 1 Co at 2.05 Å
O ×1 at 0.5588 0.3818 0.8736; neighbours 1 C at 1.29 Å, 1 Li at 2.00 Å, 1 Co at 2.05 Å
O ×1 at 0.0464 0.3982 0.3743; neighbours 1 C at 1.30 Å, 1 Co at 1.92 Å, 1 Li at 2.08 Å
O ×1 at 0.9959 0.9074 0.8848; neighbours 1 C at 1.26 Å, 1 Li at 1.87 Å, 1 Co at 2.19 Å
O ×1 at 0.4870 0.9186 0.3779; neighbours 1 C at 1.26 Å, 1 Li at 1.88 Å, 1 Co at 2.22 Å
O ×1 at 0.4083 0.9060 0.8975; neighbours 1 C at 1.28 Å, 1 Li at 1.87 Å, 1 Co at 2.07 Å
O ×1 at 0.8980 0.9130 0.3989; neighbours 1 C at 1.29 Å, 1 Li at 1.89 Å, 1 Co at 2.04 Å
O ×1 at 0.2942 0.7980 0.7758; neighbours 1 C at 1.31 Å, 1 Co at 1.93 Å, 1 Li at 1.95 Å
O ×1 at 0.8084 0.8060 0.2740; neighbours 1 C at 1.30 Å, 1 Co at 1.95 Å, 1 Li at 2.00 Å
O ×1 at 0.9131 0.4424 0.8266; neighbours 1 C at 1.29 Å, 1 Co at 1.98 Å
O ×1 at 0.4190 0.4412 0.3386; neighbours 1 C at 1.29 Å, 1 Co at 1.90 Å
O ×1 at 0.6173 0.1657 0.7282; neighbours 1 C at 1.29 Å, 1 Co at 1.96 Å, 1 Li at 1.99 Å
O ×1 at 0.0954 0.1983 0.2287; neighbours 1 C at 1.30 Å, 1 Co at 1.94 Å, 1 Li at 1.97 Å
O ×1 at 0.4200 0.6001 0.6272; neighbours 1 C at 1.29 Å, 2 Li at 2.01–2.06 Å, 1 Co at 2.21 Å
O ×1 at 0.8954 0.6431 0.1082; neighbours 1 C at 1.26 Å, 2 Li at 1.94–1.97 Å
O ×1 at 0.8278 0.0485 0.6042; neighbours 1 C at 1.28 Å, 1 Li at 1.92 Å, 1 Co at 2.10 Å
O ×1 at 0.3189 0.0868 0.1056; neighbours 1 C at 1.27 Å, 1 Li at 1.92 Å, 1 Co at 2.12 Å
O ×1 at 0.8457 0.5272 0.6639; neighbours 1 C at 1.29 Å, 1 Co at 2.00 Å, 1 Li at 2.07 Å
O ×1 at 0.2971 0.5556 0.1721; neighbours 1 C at 1.31 Å, 1 Co at 1.84 Å
O ×1 at 0.3928 0.1005 0.6204; neighbours 1 C at 1.28 Å, 2 Li at 1.92–2.15 Å, 1 Co at 2.24 Å
O ×1 at 0.8857 0.1308 0.1179; neighbours 1 C at 1.28 Å, 2 Li at 1.95–2.17 Å, 1 Co at 2.25 Å
O ×1 at 0.7252 0.6453 0.5335; neighbours 1 C at 1.26 Å, 1 Co at 2.02 Å, 1 Li at 2.23 Å
O ×1 at 0.2663 0.6606 0.0401; neighbours 1 C at 1.27 Å, 1 Li at 1.99 Å, 1 Co at 2.02 Å
Volume 232.8 Å³ per formula unit, formation energy -3341 kJ/mol

---

LiCo2C2O7
Space group P2_1/c (No. 14), 48 atoms in the conventional cell
Cell: a = 9.550 Å, b = 6.136 Å, c = 10.171 Å, β = 109.79 °
Li ×4 at 0.5021 0.5283 0.1915; neighbours 4 O at 1.91–2.16 Å
Co ×4 at 0.0230 0.4823 0.2724; neighbours 5 O at 1.81–2.04 Å
Co ×4 at 0.8015 0.7444 0.3607; neighbours 6 O at 2.04–2.12 Å
C ×4 at 0.7716 0.2527 0.3168; neighbours 3 O at 1.24–1.30 Å
C ×4 at 0.6966 0.7367 0.0542; neighbours 3 O at 1.26–1.32 Å
O ×4 at 0.9929 0.2488 0.1579; neighbours 3 Co at 1.81–2.04 Å
O ×4 at 0.8292 0.8146 0.0671; neighbours 1 C at 1.32 Å, 2 Co at 2.04–2.06 Å
O ×4 at 0.8324 0.0639 0.3125; neighbours 1 C at 1.30 Å, 2 Co at 1.93–2.07 Å
O ×4 at 0.8548 0.4237 0.3303; neighbours 1 C at 1.29 Å, 2 Co at 1.92–2.08 Å
O ×4 at 0.6544 0.7107 0.1579; neighbours 1 C at 1.26 Å, 1 Li at 1.95 Å, 1 Co at 2.08 Å
O ×4 at 0.6402 0.2695 0.3120; neighbours 1 C at 1.24 Å, 2 Li at 2.00–2.16 Å
O ×4 at 0.3809 0.3126 0.0709; neighbours 1 C at 1.27 Å, 1 Li at 1.91 Å, 1 Co at 2.12 Å
Volume 140.2 Å³ per formula unit, formation energy -1754 kJ/mol

---

LiCoCO4
Space group Pnma (No. 62), 28 atoms in the conventional cell
Cell: a = 9.021 Å, b = 2.898 Å, c = 8.995 Å
Li ×4 at 0.6006 0.7500 0.8113; neighbours 6 O at 1.96–2.21 Å
Co ×4 at 0.8800 0.2500 0.9438; neighbours 6 O at 1.85–1.98 Å
C ×4 at 0.3327 0.2500 0.8648; neighbours 3 O at 1.23–1.35 Å
O ×4 at 0.2537 0.2500 0.9917; neighbours 1 C at 1.35 Å, 2 Co at 1.97 Å, 1 Li at 2.21 Å
O ×4 at 0.0019 0.7500 0.8882; neighbours 3 Co at 1.85–1.89 Å, 1 Li at 2.00 Å
O ×4 at 0.4683 0.2500 0.8737; neighbours 1 C at 1.23 Å, 2 Li at 1.96 Å
O ×4 at 0.7607 0.2500 0.7590; neighbours 1 C at 1.29 Å, 1 Co at 1.98 Å, 2 Li at 2.10 Å
Volume 58.8 Å³ per formula unit, formation energy -1120 kJ/mol